Relaxed crystal structures (computed, ±1.2 kcal/mol per atom)

Mg16HSi8O32
Space group P1 (No. 1), 57 atoms in the conventional cell
Cell: a = 8.073 Å, b = 8.081 Å, c = 8.098 Å, α = 89.52 °, β = 89.84 °, γ = 89.85 °
Mg ×1 at 0.3633 0.6209 0.6220; neighbours 6 O at 2.01–2.22 Å
Mg ×1 at 0.6253 0.1281 0.8769; neighbours 6 O at 2.05–2.09 Å
Mg ×1 at 0.1251 0.3743 0.1243; neighbours 6 O at 2.06–2.08 Å
Mg ×1 at 0.8774 0.8730 0.3761; neighbours 6 O at 2.06–2.10 Å
Mg ×1 at 0.3747 0.1248 0.1241; neighbours 6 O at 2.06–2.08 Å
Mg ×1 at 0.6218 0.6066 0.3476; neighbours 6 O at 1.94–2.35 Å
Mg ×1 at 0.1271 0.8778 0.6266; neighbours 6 O at 2.05–2.09 Å
Mg ×1 at 0.8757 0.3750 0.8749; neighbours 6 O at 2.06 Å
Mg ×1 at 0.8768 0.1277 0.6255; neighbours 6 O at 2.05–2.09 Å
Mg ×1 at 0.1280 0.6250 0.8766; neighbours 6 O at 2.05–2.10 Å
Mg ×1 at 0.6262 0.8770 0.1277; neighbours 6 O at 2.04–2.14 Å
Mg ×1 at 0.3708 0.3725 0.3746; neighbours 6 O at 2.06–2.09 Å
Mg ×1 at 0.8805 0.6259 0.1259; neighbours 6 O at 2.04–2.10 Å
Mg ×1 at 0.1237 0.1241 0.3744; neighbours 6 O at 2.06–2.08 Å
Mg ×1 at 0.6223 0.3673 0.6205; neighbours 6 O at 2.02–2.31 Å
Mg ×1 at 0.3760 0.8753 0.8762; neighbours 6 O at 2.06–2.09 Å
Si ×1 at 0.0017 0.0014 0.0015; neighbours 4 O at 1.66 Å
Si ×1 at 0.2509 0.7496 0.2501; neighbours 4 O at 1.66 Å
Si ×1 at 0.9969 0.5000 0.4994; neighbours 4 O at 1.67 Å
Si ×1 at 0.2495 0.2499 0.7504; neighbours 4 O at 1.66 Å
Si ×1 at 0.4994 0.4995 0.9942; neighbours 4 O at 1.66 Å
Si ×1 at 0.7511 0.2469 0.2489; neighbours 4 O at 1.66 Å
Si ×1 at 0.4968 0.0020 0.5020; neighbours 4 O at 1.65–1.69 Å
Si ×1 at 0.7643 0.7634 0.7669; neighbours 4 O at 1.63–1.75 Å
H ×1 at 0.6230 0.7460 0.5526; neighbours 1 O at 1.00 Å
O ×1 at 0.6292 0.3639 0.3676; neighbours 1 Si at 1.67 Å, 3 Mg at 1.97–2.09 Å
O ×1 at 0.3715 0.8685 0.1321; neighbours 1 Si at 1.66 Å, 3 Mg at 2.06–2.07 Å
O ×1 at 0.8738 0.6314 0.8736; neighbours 1 Si at 1.63 Å, 3 Mg at 2.04–2.07 Å
O ×1 at 0.1316 0.1323 0.6309; neighbours 1 Si at 1.66 Å, 3 Mg at 2.06–2.08 Å
O ×1 at 0.8758 0.3830 0.6192; neighbours 1 Si at 1.67 Å, 3 Mg at 2.05–2.07 Å
O ×1 at 0.1198 0.8815 0.8826; neighbours 1 Si at 1.67 Å, 3 Mg at 2.07 Å
O ×1 at 0.3800 0.1183 0.3802; neighbours 1 Si at 1.65 Å, 3 Mg at 2.06–2.07 Å
O ×1 at 0.6206 0.6191 0.1085; neighbours 1 Si at 1.67 Å, 3 Mg at 1.94–2.10 Å
O ×1 at 0.6344 0.8745 0.8752; neighbours 1 Si at 1.64 Å, 3 Mg at 2.05–2.09 Å
O ×1 at 0.3690 0.3692 0.6296; neighbours 1 Si at 1.67 Å, 3 Mg at 2.04–2.06 Å
O ×1 at 0.8686 0.1283 0.3699; neighbours 1 Si at 1.66 Å, 3 Mg at 2.06 Å
O ×1 at 0.1333 0.6306 0.1316; neighbours 1 Si at 1.67 Å, 3 Mg at 2.04–2.07 Å
O ×1 at 0.8820 0.8811 0.1206; neighbours 1 Si at 1.67 Å, 3 Mg at 2.06 Å
O ×1 at 0.1163 0.3812 0.3811; neighbours 1 Si at 1.67 Å, 3 Mg at 2.06–2.08 Å
O ×1 at 0.3815 0.6201 0.8755; neighbours 1 Si at 1.66 Å, 3 Mg at 2.05–2.06 Å
O ×1 at 0.6183 0.1169 0.6195; neighbours 1 Si at 1.66 Å, 3 Mg at 2.02–2.09 Å
O ×1 at 0.1323 0.8674 0.3701; neighbours 1 Si at 1.67 Å, 3 Mg at 2.06–2.08 Å
O ×1 at 0.8684 0.3688 0.1308; neighbours 1 Si at 1.66 Å, 3 Mg at 2.07 Å
O ×1 at 0.3698 0.1312 0.8690; neighbours 1 Si at 1.66 Å, 3 Mg at 2.06 Å
O ×1 at 0.6366 0.6525 0.6333; neighbours 1 H at 1.00 Å, 1 Si at 1.75 Å, 3 Mg at 2.22–2.35 Å
O ×1 at 0.3810 0.8789 0.6207; neighbours 1 Si at 1.66 Å, 3 Mg at 2.05–2.09 Å
O ×1 at 0.6196 0.3839 0.8737; neighbours 1 Si at 1.66 Å, 3 Mg at 2.06 Å
O ×1 at 0.8753 0.6186 0.3803; neighbours 1 Si at 1.67 Å, 3 Mg at 2.06 Å
O ×1 at 0.1199 0.1194 0.1199; neighbours 1 Si at 1.66 Å, 3 Mg at 2.06 Å
O ×1 at 0.1312 0.3697 0.8685; neighbours 1 Si at 1.66 Å, 3 Mg at 2.06 Å
O ×1 at 0.8736 0.8738 0.6350; neighbours 1 Si at 1.64 Å, 3 Mg at 2.05–2.10 Å
O ×1 at 0.3712 0.6283 0.3687; neighbours 1 Si at 1.68 Å, 3 Mg at 2.04–2.07 Å
O ×1 at 0.6311 0.1294 0.1318; neighbours 1 Si at 1.66 Å, 3 Mg at 2.04–2.07 Å
O ×1 at 0.3824 0.3815 0.1167; neighbours 1 Si at 1.66 Å, 3 Mg at 2.08–2.09 Å
O ×1 at 0.6178 0.8720 0.3916; neighbours 1 Si at 1.69 Å, 3 Mg at 2.10–2.18 Å
O ×1 at 0.8818 0.1201 0.8819; neighbours 1 Si at 1.67 Å, 3 Mg at 2.06–2.08 Å
O ×1 at 0.1140 0.6194 0.6183; neighbours 1 Si at 1.67 Å, 3 Mg at 2.01–2.10 Å
Volume 528.3 Å³ per formula unit, formation energy -4004 kcal/mol

Mg7H6Si2O14
Space group P6_3 (No. 173), 58 atoms in the conventional cell
Cell: a = 7.807 Å, c = 9.522 Å
Mg ×6 at 0.3723 0.4556 0.3849; neighbours 6 O at 1.99–2.35 Å
Mg ×6 at 0.2234 0.2442 0.1128; neighbours 6 O at 1.99–2.18 Å
Mg ×2 at 0.3333 0.6667 0.1025; neighbours 6 O at 2.03–2.07 Å
Si ×2 at 0.6667 0.3333 0.1739; neighbours 4 O at 1.64–1.66 Å
Si ×2 at 0.0000 0.0000 0.4019; neighbours 4 O at 1.61–1.64 Å
H ×6 at 0.4564 0.1665 0.4064; neighbours 1 O at 0.97 Å
H ×6 at 0.0267 0.3497 0.2372; neighbours 1 O at 0.97 Å
O ×6 at 0.2012 0.0275 0.9770; neighbours 1 Si at 1.64 Å, 3 Mg at 2.01–2.18 Å
O ×6 at 0.4761 0.0984 0.4846; neighbours 1 H at 0.97 Å, 3 Mg at 1.99–2.03 Å
O ×6 at 0.4516 0.2915 0.2328; neighbours 1 Si at 1.64 Å, 2 Mg at 1.99–2.22 Å
O ×6 at 0.1683 0.4376 0.2400; neighbours 1 H at 0.97 Å, 4 Mg at 2.06–2.35 Å
O ×2 at 0.6667 0.3333 0.9998; neighbours 1 Si at 1.66 Å, 3 Mg at 2.12 Å
O ×2 at 0.0000 0.0000 0.2323; neighbours 1 Si at 1.61 Å, 3 Mg at 2.16 Å
Volume 251.3 Å³ per formula unit, formation energy -1731 kcal/mol

Mg48H62Si34O147
Space group Pm (No. 6), 291 atoms in the conventional cell
Cell: a = 7.231 Å, b = 9.202 Å, c = 43.239 Å, β = 91.19 °
Mg: neighbours 6 O at 2.01–2.21 Å
Si: neighbours 4 O at 1.59–1.64 Å
H: neighbours 1 O at 0.96 Å
O: neighbours 0 to 2 Si at 1.59–1.64 Å, 0 to 3 Mg at 2.01–2.21 Å, 0 to 1 H at 0.96 Å
Volume 2876.4 Å³ per formula unit, formation energy -17375 kcal/mol

Mg16HSi8O32
Space group P1 (No. 1), 57 atoms in the conventional cell
Cell: a = 5.989 Å, b = 9.527 Å, c = 10.182 Å, α = 89.57 °, β = 89.77 °, γ = 89.83 °
Mg ×1 at 0.0023 0.0031 0.9979; neighbours 6 O at 2.07–2.13 Å
Mg ×1 at 0.9964 0.2438 0.5000; neighbours 6 O at 2.04–2.16 Å
Mg ×1 at 0.5010 0.0031 0.0000; neighbours 6 O at 2.06–2.14 Å
Mg ×1 at 0.4815 0.2336 0.4764; neighbours 6 O at 1.96–2.32 Å
Mg ×1 at 0.2463 0.4993 0.2780; neighbours 6 O at 2.04–2.20 Å
Mg ×1 at 0.7522 0.2423 0.2182; neighbours 6 O at 2.03–2.30 Å
Mg ×1 at 0.7472 0.0059 0.7216; neighbours 6 O at 2.06–2.23 Å
Mg ×1 at 0.2541 0.2563 0.7764; neighbours 6 O at 2.04–2.24 Å
Mg ×1 at 0.0019 0.5010 0.0038; neighbours 6 O at 2.07–2.14 Å
Mg ×1 at 0.0008 0.7513 0.4999; neighbours 6 O at 2.06–2.13 Å
Mg ×1 at 0.4999 0.5011 0.0023; neighbours 6 O at 2.06–2.16 Å
Mg ×1 at 0.4991 0.7524 0.5006; neighbours 6 O at 2.07–2.13 Å
Mg ×1 at 0.2461 0.9914 0.2741; neighbours 6 O at 2.05–2.22 Å
Mg ×1 at 0.7489 0.7483 0.2213; neighbours 6 O at 2.03–2.21 Å
Mg ×1 at 0.7648 0.5223 0.7387; neighbours 6 O at 1.99–2.24 Å
Mg ×1 at 0.2520 0.7561 0.7792; neighbours 6 O at 2.04–2.27 Å
Si ×1 at 0.2509 0.2150 0.0947; neighbours 4 O at 1.62–1.66 Å
Si ×1 at 0.7439 0.4682 0.3992; neighbours 4 O at 1.59–1.77 Å
Si ×1 at 0.7533 0.2892 0.9041; neighbours 4 O at 1.61–1.66 Å
Si ×1 at 0.2460 0.0340 0.5958; neighbours 4 O at 1.61–1.67 Å
Si ×1 at 0.2503 0.7149 0.0943; neighbours 4 O at 1.62–1.65 Å
Si ×1 at 0.7494 0.9622 0.4040; neighbours 4 O at 1.62–1.65 Å
Si ×1 at 0.7515 0.7913 0.9083; neighbours 4 O at 1.62–1.65 Å
Si ×1 at 0.2521 0.5373 0.5934; neighbours 4 O at 1.63–1.65 Å
H ×1 at 0.5945 0.3902 0.6030; neighbours 1 O at 0.99 Å
O ×1 at 0.2498 0.3846 0.0946; neighbours 1 Si at 1.62 Å, 3 Mg at 2.07–2.17 Å
O ×1 at 0.7484 0.1326 0.4043; neighbours 1 Si at 1.62 Å, 3 Mg at 2.00–2.16 Å
O ×1 at 0.7514 0.1197 0.9065; neighbours 1 Si at 1.61 Å, 3 Mg at 2.08–2.18 Å
O ×1 at 0.2584 0.3665 0.5881; neighbours 1 Si at 1.63 Å, 3 Mg at 2.16–2.18 Å
O ×1 at 0.2362 0.1030 0.4450; neighbours 1 Si at 1.67 Å, 3 Mg at 1.96–2.05 Å
O ×1 at 0.7498 0.3613 0.0520; neighbours 1 Si at 1.66 Å, 3 Mg at 2.03–2.07 Å
O ×1 at 0.7402 0.3913 0.5578; neighbours 1 H at 0.99 Å, 1 Si at 1.77 Å, 3 Mg at 2.16–2.32 Å
O ×1 at 0.2534 0.1431 0.9471; neighbours 1 Si at 1.66 Å, 3 Mg at 2.04–2.07 Å
O ×1 at 0.0337 0.1389 0.1620; neighbours 1 Si at 1.64 Å, 3 Mg at 2.03–2.21 Å
O ×1 at 0.9644 0.3882 0.3455; neighbours 1 Si at 1.62 Å, 3 Mg at 2.09–2.30 Å
O ×1 at 0.5391 0.3662 0.8336; neighbours 1 Si at 1.64 Å, 3 Mg at 2.09–2.23 Å
O ×1 at 0.4652 0.1120 0.6567; neighbours 1 Si at 1.64 Å, 3 Mg at 2.07–2.23 Å
O ×1 at 0.9712 0.3664 0.8376; neighbours 1 Si at 1.64 Å, 3 Mg at 2.08–2.17 Å
O ×1 at 0.0318 0.1126 0.6639; neighbours 1 Si at 1.64 Å, 3 Mg at 2.07–2.24 Å
O ×1 at 0.4663 0.1391 0.1643; neighbours 1 Si at 1.64 Å, 3 Mg at 2.06–2.22 Å
O ×1 at 0.5302 0.3884 0.3373; neighbours 1 Si at 1.62 Å, 3 Mg at 2.06–2.28 Å
O ×1 at 0.2501 0.8845 0.0907; neighbours 1 Si at 1.62 Å, 3 Mg at 2.09–2.13 Å
O ×1 at 0.7475 0.6352 0.4081; neighbours 1 Si at 1.59 Å, 3 Mg at 2.08–2.18 Å
O ×1 at 0.7522 0.6214 0.9138; neighbours 1 Si at 1.62 Å, 3 Mg at 2.02–2.10 Å
O ×1 at 0.2490 0.8649 0.5946; neighbours 1 Si at 1.61 Å, 3 Mg at 2.07–2.14 Å
O ×1 at 0.2508 0.6132 0.4470; neighbours 1 Si at 1.65 Å, 3 Mg at 2.04–2.07 Å
O ×1 at 0.7507 0.8655 0.0540; neighbours 1 Si at 1.65 Å, 3 Mg at 2.03–2.08 Å
O ×1 at 0.7509 0.8901 0.5521; neighbours 1 Si at 1.65 Å, 3 Mg at 2.06–2.07 Å
O ×1 at 0.2509 0.6404 0.9480; neighbours 1 Si at 1.65 Å, 3 Mg at 2.04–2.07 Å
O ×1 at 0.0337 0.6396 0.1643; neighbours 1 Si at 1.64 Å, 3 Mg at 2.08–2.17 Å
O ×1 at 0.9646 0.8867 0.3348; neighbours 1 Si at 1.63 Å, 3 Mg at 2.05–2.19 Å
O ×1 at 0.5346 0.8638 0.8377; neighbours 1 Si at 1.64 Å, 3 Mg at 2.07–2.20 Å
O ×1 at 0.4724 0.6088 0.6617; neighbours 1 Si at 1.65 Å, 3 Mg at 2.09–2.27 Å
O ×1 at 0.9683 0.8635 0.8376; neighbours 1 Si at 1.63 Å, 3 Mg at 2.07–2.23 Å
O ×1 at 0.0373 0.6124 0.6638; neighbours 1 Si at 1.64 Å, 3 Mg at 1.99–2.23 Å
O ×1 at 0.4666 0.6399 0.1638; neighbours 1 Si at 1.64 Å, 3 Mg at 2.07–2.20 Å
O ×1 at 0.5316 0.8890 0.3370; neighbours 1 Si at 1.63 Å, 3 Mg at 2.07–2.21 Å
Volume 580.9 Å³ per formula unit, formation energy -4077 kcal/mol

Mg9H2Si4O18
Space group P2_1/c (No. 14), 66 atoms in the conventional cell
Cell: a = 13.672 Å, b = 4.745 Å, c = 10.181 Å, β = 101.49 °
Mg ×4 at 0.1739 0.4895 0.6399; neighbours 6 O at 2.02–2.29 Å
Mg ×4 at 0.3886 0.9920 0.7485; neighbours 6 O at 2.04–2.23 Å
Mg ×4 at 0.2747 0.9992 0.4445; neighbours 6 O at 2.07–2.14 Å
Mg ×2 at 0.5000 0.0000 0.5000; neighbours 6 O at 2.06–2.11 Å
Mg ×4 at 0.0442 0.9782 0.3778; neighbours 6 O at 2.02–2.21 Å
Si ×4 at 0.8334 0.4323 0.6809; neighbours 4 O at 1.61–1.65 Å
Si ×4 at 0.3903 0.4253 0.5649; neighbours 4 O at 1.61–1.65 Å
H ×4 at 0.0283 0.3805 0.4729; neighbours 1 O at 0.96 Å
O ×4 at 0.3878 0.2236 0.9178; neighbours 1 Si at 1.65 Å, 3 Mg at 2.05–2.09 Å
O ×4 at 0.3886 0.7650 0.5631; neighbours 1 Si at 1.61 Å, 3 Mg at 2.09–2.17 Å
O ×4 at 0.0574 0.2466 0.5403; neighbours 1 H at 0.96 Å, 3 Mg at 2.06 Å
O ×4 at 0.2952 0.2742 0.6112; neighbours 1 Si at 1.63 Å, 3 Mg at 2.02–2.16 Å
O ×4 at 0.4875 0.2764 0.6583; neighbours 1 Si at 1.63 Å, 3 Mg at 2.04–2.23 Å
O ×4 at 0.0694 0.7866 0.7234; neighbours 1 Si at 1.64 Å, 3 Mg at 2.02–2.29 Å
O ×4 at 0.1650 0.7130 0.4656; neighbours 1 Si at 1.65 Å, 3 Mg at 2.05–2.13 Å
O ×4 at 0.1647 0.2719 0.8192; neighbours 1 Si at 1.61 Å, 3 Mg at 2.07–2.21 Å
O ×4 at 0.2627 0.7790 0.7760; neighbours 1 Si at 1.64 Å, 3 Mg at 2.06–2.15 Å
Volume 323.6 Å³ per formula unit, formation energy -2314 kcal/mol

Mg16HSi8O32
Space group P1 (No. 1), 57 atoms in the conventional cell
Cell: a = 6.005 Å, b = 9.515 Å, c = 10.175 Å, α = 90.22 °, β = 90.35 °, γ = 90.18 °
Mg ×1 at 0.0035 0.9972 0.9989; neighbours 6 O at 2.07–2.13 Å
Mg ×1 at 0.9988 0.2453 0.5015; neighbours 6 O at 2.07–2.16 Å
Mg ×1 at 0.5015 0.9972 0.0002; neighbours 6 O at 2.07–2.14 Å
Mg ×1 at 0.4985 0.2391 0.5107; neighbours 6 O at 2.02–2.46 Å
Mg ×1 at 0.2175 0.5050 0.2772; neighbours 6 O at 2.00–2.26 Å
Mg ×1 at 0.7700 0.2267 0.2197; neighbours 6 O at 1.96–2.43 Å
Mg ×1 at 0.7477 0.0014 0.7254; neighbours 6 O at 2.04–2.20 Å
Mg ×1 at 0.2453 0.2521 0.7803; neighbours 6 O at 2.03–2.22 Å
Mg ×1 at 0.9969 0.4983 0.9997; neighbours 6 O at 2.07–2.14 Å
Mg ×1 at 0.9983 0.7503 0.5039; neighbours 6 O at 2.05–2.14 Å
Mg ×1 at 0.4953 0.4998 0.9940; neighbours 6 O at 2.04–2.16 Å
Mg ×1 at 0.4968 0.7489 0.5026; neighbours 6 O at 2.07–2.13 Å
Mg ×1 at 0.2495 0.9917 0.2790; neighbours 6 O at 2.05–2.26 Å
Mg ×1 at 0.7477 0.7473 0.2221; neighbours 6 O at 2.02–2.20 Å
Mg ×1 at 0.7467 0.5026 0.7243; neighbours 6 O at 2.07–2.22 Å
Mg ×1 at 0.2480 0.7521 0.7785; neighbours 6 O at 2.04–2.23 Å
Si ×1 at 0.2572 0.2114 0.0956; neighbours 4 O at 1.62–1.65 Å
Si ×1 at 0.7572 0.4668 0.4084; neighbours 4 O at 1.60–1.71 Å
Si ×1 at 0.7475 0.2838 0.9080; neighbours 4 O at 1.61–1.67 Å
Si ×1 at 0.2452 0.0325 0.5979; neighbours 4 O at 1.61–1.66 Å
Si ×1 at 0.2498 0.7124 0.0934; neighbours 4 O at 1.61–1.65 Å
Si ×1 at 0.7472 0.9610 0.4075; neighbours 4 O at 1.63–1.65 Å
Si ×1 at 0.7492 0.7844 0.9063; neighbours 4 O at 1.62–1.65 Å
Si ×1 at 0.2474 0.5334 0.5953; neighbours 4 O at 1.62–1.66 Å
H ×1 at 0.5553 0.4224 0.2299; neighbours 1 O at 0.98 Å
O ×1 at 0.2510 0.3818 0.0954; neighbours 1 Si at 1.62 Å, 3 Mg at 2.12–2.20 Å
O ×1 at 0.7462 0.1319 0.4085; neighbours 1 Si at 1.63 Å, 3 Mg at 2.08–2.13 Å
O ×1 at 0.7507 0.1142 0.9105; neighbours 1 Si at 1.61 Å, 3 Mg at 2.08–2.16 Å
O ×1 at 0.2474 0.3632 0.5914; neighbours 1 Si at 1.62 Å, 3 Mg at 2.07–2.20 Å
O ×1 at 0.2482 0.1061 0.4505; neighbours 1 Si at 1.66 Å, 3 Mg at 2.05–2.07 Å
O ×1 at 0.7469 0.3582 0.0567; neighbours 1 Si at 1.67 Å, 3 Mg at 2.09–2.12 Å
O ×1 at 0.7349 0.3861 0.5486; neighbours 1 Si at 1.63 Å, 3 Mg at 2.02–2.13 Å
O ×1 at 0.2530 0.1376 0.9485; neighbours 1 Si at 1.65 Å, 3 Mg at 2.03–2.07 Å
O ×1 at 0.0445 0.1326 0.1645; neighbours 1 Si at 1.64 Å, 3 Mg at 1.96–2.16 Å
O ×1 at 0.9600 0.3850 0.3366; neighbours 1 Si at 1.62 Å, 3 Mg at 2.02–2.22 Å
O ×1 at 0.5320 0.3586 0.8378; neighbours 1 Si at 1.64 Å, 3 Mg at 2.08–2.21 Å
O ×1 at 0.4623 0.1072 0.6677; neighbours 1 Si at 1.64 Å, 3 Mg at 2.05–2.22 Å
O ×1 at 0.9630 0.3593 0.8394; neighbours 1 Si at 1.64 Å, 3 Mg at 2.07–2.22 Å
O ×1 at 0.0300 0.1090 0.6651; neighbours 1 Si at 1.64 Å, 3 Mg at 2.07–2.20 Å
O ×1 at 0.4742 0.1374 0.1644; neighbours 1 Si at 1.64 Å, 3 Mg at 2.04–2.26 Å
O ×1 at 0.5329 0.4007 0.3232; neighbours 1 H at 0.98 Å, 1 Si at 1.71 Å, 3 Mg at 2.19–2.46 Å
O ×1 at 0.2518 0.8817 0.0915; neighbours 1 Si at 1.61 Å, 3 Mg at 2.08–2.17 Å
O ×1 at 0.7515 0.6345 0.4098; neighbours 1 Si at 1.60 Å, 3 Mg at 2.07–2.19 Å
O ×1 at 0.7478 0.6145 0.9083; neighbours 1 Si at 1.62 Å, 3 Mg at 2.06–2.15 Å
O ×1 at 0.2469 0.8630 0.5951; neighbours 1 Si at 1.61 Å, 3 Mg at 2.05–2.15 Å
O ×1 at 0.2463 0.6085 0.4483; neighbours 1 Si at 1.66 Å, 3 Mg at 2.00–2.09 Å
O ×1 at 0.7514 0.8593 0.0533; neighbours 1 Si at 1.65 Å, 3 Mg at 2.02–2.08 Å
O ×1 at 0.7474 0.8885 0.5547; neighbours 1 Si at 1.65 Å, 3 Mg at 2.04–2.07 Å
O ×1 at 0.2462 0.6369 0.9469; neighbours 1 Si at 1.65 Å, 3 Mg at 2.04–2.07 Å
O ×1 at 0.0313 0.6390 0.1626; neighbours 1 Si at 1.65 Å, 3 Mg at 2.06–2.14 Å
O ×1 at 0.9633 0.8876 0.3386; neighbours 1 Si at 1.64 Å, 3 Mg at 2.08–2.20 Å
O ×1 at 0.5324 0.8586 0.8379; neighbours 1 Si at 1.64 Å, 3 Mg at 2.07–2.20 Å
O ×1 at 0.4640 0.6087 0.6642; neighbours 1 Si at 1.64 Å, 3 Mg at 2.07–2.22 Å
O ×1 at 0.9650 0.8587 0.8373; neighbours 1 Si at 1.64 Å, 3 Mg at 2.07–2.20 Å
O ×1 at 0.0299 0.6068 0.6630; neighbours 1 Si at 1.64 Å, 3 Mg at 2.07–2.23 Å
O ×1 at 0.4644 0.6360 0.1633; neighbours 1 Si at 1.64 Å, 3 Mg at 2.08–2.26 Å
O ×1 at 0.5308 0.8857 0.3382; neighbours 1 Si at 1.64 Å, 3 Mg at 2.06–2.20 Å
Volume 581.4 Å³ per formula unit, formation energy -4086 kcal/mol